## Crystal structures (calculated, from a machine-learned potential, ±3 kJ/mol per atom)

### ZnSb2O5
Space group P1 (No. 1), 16 atoms in the conventional cell
Cell: a = 3.850 Å, b = 5.367 Å, c = 13.185 Å, α = 78.42 °, β = 81.77 °, γ = 69.11 °
Zn ×1 at 0.4590 0.1207 0.2273
Zn ×1 at 0.7463 0.0173 0.7355
Sb ×1 at 0.7845 0.5852 0.1107
Sb ×1 at 0.3357 0.5170 0.8808
Sb ×1 at 0.0876 0.4825 0.6167
Sb ×1 at 0.7149 0.4553 0.3853
O ×1 at 0.9718 0.6231 0.7490
O ×1 at 0.8554 0.3148 0.2428
O ×1 at 0.3178 0.5048 0.1267
O ×1 at 0.9071 0.4538 0.9813
O ×1 at 0.2503 0.3551 0.4145
O ×1 at 0.5864 0.5277 0.5718
O ×1 at 0.5558 0.8223 0.3382
O ×1 at 0.2339 0.1080 0.6744
O ×1 at 0.5704 0.1617 0.8586
O ×1 at 0.6061 0.9535 0.1044
Volume 124.3 Å³ per formula unit, formation energy -1020 kJ/mol

---

### ZnSb3O7
Space group P1 (No. 1), 44 atoms in the conventional cell
Cell: a = 5.195 Å, b = 10.231 Å, c = 10.855 Å, α = 86.87 °, β = 84.42 °, γ = 86.92 °
Zn ×1 at 0.2155 0.2352 0.0519
Zn ×1 at 0.7016 0.7380 0.3253
Zn ×1 at 0.6955 0.7360 0.8530
Zn ×1 at 0.2722 0.2426 0.6235
Sb ×1 at 0.7402 0.0430 0.6331
Sb ×1 at 0.1667 0.9264 0.8869
Sb ×1 at 0.3409 0.5142 0.4235
Sb ×1 at 0.8173 0.4769 0.0953
Sb ×1 at 0.7284 0.2168 0.8405
Sb ×1 at 0.2927 0.7895 0.6083
Sb ×1 at 0.2079 0.7445 0.1539
Sb ×1 at 0.8565 0.2734 0.3611
Sb ×1 at 0.1742 0.4811 0.8487
Sb ×1 at 0.7382 0.5101 0.6226
Sb ×1 at 0.7413 0.9932 0.1130
Sb ×1 at 0.3359 0.0240 0.3715
O ×1 at 0.9466 0.8640 0.2330
O ×1 at 0.6503 0.0881 0.2622
O ×1 at 0.0470 0.2859 0.8791
O ×1 at 0.5250 0.6580 0.7013
O ×1 at 0.8866 0.0390 0.8020
O ×1 at 0.5293 0.8972 0.6869
O ×1 at 0.9268 0.6241 0.1881
O ×1 at 0.5429 0.3824 0.3280
O ×1 at 0.4470 0.8873 0.1829
O ×1 at 0.0046 0.3056 0.1953
O ×1 at 0.5617 0.3844 0.8280
O ×1 at 0.0602 0.7923 0.7611
O ×1 at 0.4693 0.1430 0.7456
O ×1 at 0.0391 0.9484 0.5514
O ×1 at 0.3879 0.6419 0.2750
O ×1 at 0.0244 0.4302 0.4258
O ×1 at 0.9007 0.2186 0.6391
O ×1 at 0.3290 0.7316 0.9865
O ×1 at 0.1323 0.6553 0.5256
O ×1 at 0.5743 0.1461 0.0060
O ×1 at 0.8444 0.5786 0.9262
O ×1 at 0.4231 0.4134 0.5798
O ×1 at 0.0680 0.0590 0.0505
O ×1 at 0.4767 0.8560 0.4447
O ×1 at 0.1996 0.4441 0.0262
O ×1 at 0.6418 0.6056 0.4649
O ×1 at 0.8346 0.8628 0.9844
O ×1 at 0.5018 0.1123 0.5084
Volume 143.2 Å³ per formula unit, formation energy -1582 kJ/mol

---

### Zn7Sb2O12
Space group C2/c (No. 15), 84 atoms in the conventional cell
Cell: a = 8.575 Å, b = 8.613 Å, c = 13.369 Å, β = 107.09 °
Zn ×8 at 0.1552 0.8574 0.5774
Zn ×8 at 0.4238 0.7626 0.8388
Zn ×4 at 0.5000 0.8566 0.2500
Zn ×4 at 0.5000 0.0000 0.5000
Zn ×4 at 0.2500 0.2500 0.5000
Sb ×8 at 0.1717 0.9936 0.3355
O ×8 at 0.4819 0.7690 0.9940
O ×8 at 0.3414 0.2661 0.1728
O ×8 at 0.7594 0.9974 0.0118
O ×8 at 0.0724 0.9945 0.1761
O ×8 at 0.6036 0.0026 0.6712
O ×8 at 0.3256 0.2789 0.6650
Volume 235.9 Å³ per formula unit, formation energy -3610 kJ/mol